# Lowest-energy products of mixtures of solids, 0 K (calculated)

PbI2 + LaI3: no products of lower energy found

CO2 + Mo -> C + MoO2
Formation energies (kcal/mol): CO2 −102.1; Mo 0.0; C 0.0; MoO2 −140.5.
ΔE = 1×(0.0) + 1×(−140.5) − 1×(−102.1) − 1×(0.0) ≈ −38 ± 1.8 kcal/mol

PbI2 + MgI2: no products of lower energy found

Yb2Se3 + CeSe2: no products of lower energy found

SnF4 + BeF2: no products of lower energy found

Sb2Se3 + As2Se3: no products of lower energy found